## Relaxed crystal structures (computed, ±5 kJ/mol per atom)

### Li4V3SiO10
Space group P1 (No. 1), 18 atoms in the conventional cell
Cell: a = 4.976 Å, b = 5.920 Å, c = 8.144 Å, α = 90.39 °, β = 107.50 °, γ = 90.17 °
Li ×1 at 0.0193 0.3368 0.8911; neighbours 4 O at 1.90–1.96 Å
Li ×1 at 0.6266 0.3544 0.1260; neighbours 4 O at 1.92–1.99 Å
Li ×1 at 0.1359 0.6656 0.1113; neighbours 4 O at 1.91–2.07 Å
Li ×1 at 0.5212 0.6607 0.9031; neighbours 4 O at 1.92–2.01 Å
V ×1 at 0.4355 0.1637 0.7200; neighbours 4 O at 1.69–1.84 Å
V ×1 at 0.2076 0.1665 0.2886; neighbours 4 O at 1.68–1.87 Å
V ×1 at 0.9229 0.8247 0.6995; neighbours 4 O at 1.69–1.85 Å
Si ×1 at 0.7098 0.8466 0.2771; neighbours 4 O at 1.59–1.65 Å
O ×1 at 0.8044 0.1085 0.7438; neighbours 2 V at 1.82–1.85 Å, 1 Li at 1.90 Å
O ×1 at 0.5527 0.0946 0.2557; neighbours 1 Si at 1.65 Å, 1 V at 1.87 Å, 1 Li at 1.97 Å
O ×1 at 0.2505 0.2497 0.5032; neighbours 2 V at 1.76–1.81 Å
O ×1 at 0.4029 0.3343 0.8805; neighbours 1 V at 1.69 Å, 3 Li at 1.94–2.01 Å
O ×1 at 0.0297 0.3431 0.1326; neighbours 1 V at 1.68 Å, 3 Li at 1.95–2.00 Å
O ×1 at 0.5322 0.6658 0.1414; neighbours 1 Si at 1.59 Å, 3 Li at 1.91 Å
O ×1 at 0.8917 0.6499 0.8566; neighbours 1 V at 1.69 Å, 3 Li at 1.96–2.07 Å
O ×1 at 0.7620 0.7639 0.4756; neighbours 1 Si at 1.64 Å, 1 V at 1.79 Å
O ×1 at 0.3020 0.8815 0.7486; neighbours 2 V at 1.84 Å, 1 Li at 1.92 Å
O ×1 at 0.0172 0.8897 0.2453; neighbours 1 Si at 1.65 Å, 1 V at 1.87 Å, 1 Li at 1.92 Å
Volume 228.8 Å³ per formula unit, formation energy -4390 kJ/mol

---

### NdH3CSO7
Space group P4_1 (No. 76), 52 atoms in the conventional cell
Cell: a = 6.917 Å, c = 11.581 Å
Nd ×4 at 0.3648 0.1144 0.7228; neighbours 9 O at 2.35–2.71 Å
H ×4 at 0.8536 0.0258 0.6783; neighbours 1 C at 1.09 Å
H ×4 at 0.5442 0.3783 0.5416; neighbours 1 O at 0.97 Å
H ×4 at 0.6001 0.1741 0.4968; neighbours 1 O at 0.97 Å
C ×4 at 0.8587 0.1094 0.7581; neighbours 1 H at 1.09 Å, 2 O at 1.25 Å
S ×4 at 0.2420 0.6139 0.7825; neighbours 4 O at 1.46–1.48 Å
O ×4 at 0.3882 0.4631 0.7566; neighbours 1 S at 1.48 Å, 1 Nd at 2.45 Å
O ×4 at 0.1232 0.5501 0.8794; neighbours 1 S at 1.46 Å, 1 Nd at 2.35 Å
O ×4 at 0.1198 0.6457 0.6809; neighbours 1 S at 1.47 Å, 1 Nd at 2.41 Å
O ×4 at 0.3371 0.7947 0.8157; neighbours 1 S at 1.46 Å, 1 Nd at 2.47 Å
O ×4 at 0.7039 0.1525 0.8084; neighbours 1 C at 1.25 Å, 2 Nd at 2.56–2.71 Å
O ×4 at 0.0216 0.1579 0.7992; neighbours 1 C at 1.27 Å, 2 Nd at 2.55–2.64 Å
O ×4 at 0.5685 0.2458 0.5662; neighbours 2 H at 0.97 Å, 1 Nd at 2.47 Å
Volume 138.5 Å³ per formula unit, formation energy -2331 kJ/mol
Same arrangement of atoms: PrH3CSO7, CeH3CSO7

---

### BaWN3
Space group P2_1/c (No. 14), 20 atoms in the conventional cell
Cell: a = 7.518 Å, b = 5.709 Å, c = 9.828 Å, β = 129.64 °
Ba ×4 at 0.7937 0.2630 0.1347; neighbours 10 N at 2.83–3.51 Å
W ×4 at 0.3419 0.2373 0.1394; neighbours 4 N at 1.77–1.94 Å
N ×4 at 0.6264 0.4335 0.7981; neighbours 2 W at 1.92–1.94 Å, 2 Ba at 2.83–2.86 Å
N ×4 at 0.9177 0.9352 0.9272; neighbours 1 N at 1.37 Å, 1 W at 1.89 Å, 4 Ba at 2.84–3.51 Å
N ×4 at 0.3006 0.2511 0.4407; neighbours 1 W at 1.77 Å, 4 Ba at 2.85–2.99 Å
Volume 81.2 Å³ per formula unit, formation energy -277 kJ/mol

---

### Na2AgFeF6
Space group Fm-3m (No. 225), 40 atoms in the conventional cell
Cell: a = 8.462 Å
Na ×8 at 0.2500 0.7500 0.2500
Fe ×4 at 0.5000 0.0000 0.0000; neighbours 6 F at 1.91 Å
Ag ×4 at 0.0000 0.0000 0.0000; neighbours 6 F at 2.32 Å
F ×24 at 0.0000 0.0000 0.7257; neighbours 1 Fe at 1.91 Å, 1 Ag at 2.32 Å
Volume 151.5 Å³ per formula unit, formation energy -2253 kJ/mol
Same arrangement of atoms: Li2CuScF6, Na2AuIrF6

---

### TlMo3Br7
Space group P222 (No. 16), 88 atoms in the conventional cell
Cell: a = 13.669 Å, b = 13.714 Å, c = 13.802 Å
Tl ×4 at 0.2444 0.7581 0.7506; neighbours 6 Br at 3.18–3.35 Å
Tl ×1 at 0.5000 0.0000 0.5000; neighbours 8 Br at 3.19–3.45 Å
Tl ×1 at 0.0000 0.5000 0.5000; neighbours 8 Br at 3.21–3.47 Å
Tl ×1 at 0.5000 0.5000 0.0000; neighbours 8 Br at 3.22–3.47 Å
Tl ×1 at 0.0000 0.5000 0.0000; neighbours 8 Br at 3.21–3.50 Å
Mo ×4 at 0.2815 0.1222 0.7918; neighbours 5 Br at 2.58–2.60 Å, 4 Mo at 2.63 Å
Mo ×4 at 0.1251 0.7964 0.2841; neighbours 5 Br at 2.58–2.60 Å, 4 Mo at 2.63 Å
Mo ×4 at 0.7946 0.2782 0.1275; neighbours 5 Br at 2.59–2.61 Å, 4 Mo at 2.62 Å
Mo ×4 at 0.2180 0.3716 0.7062; neighbours 5 Br at 2.59–2.61 Å, 4 Mo at 2.62 Å
Mo ×4 at 0.3741 0.7096 0.2175; neighbours 5 Br at 2.58–2.61 Å, 4 Mo at 2.62 Å
Mo ×4 at 0.7056 0.2158 0.3740; neighbours 5 Br at 2.58–2.61 Å, 4 Mo at 2.62 Å
Br ×4 at 0.1140 0.1124 0.8807; neighbours 3 Mo at 2.60 Å
Br ×4 at 0.3857 0.3822 0.6178; neighbours 3 Mo at 2.60 Å
Br ×4 at 0.2026 0.0517 0.6356; neighbours 3 Mo at 2.58–2.60 Å
Br ×4 at 0.0517 0.6402 0.2052; neighbours 3 Mo at 2.59–2.61 Å, 1 Tl at 3.50 Å
Br ×4 at 0.6392 0.1979 0.0551; neighbours 3 Mo at 2.58 Å
Br ×4 at 0.2955 0.4442 0.8624; neighbours 3 Mo at 2.59–2.61 Å, 1 Tl at 3.47 Å
Br ×4 at 0.4479 0.8648 0.2958; neighbours 3 Mo at 2.58–2.60 Å, 1 Tl at 3.45 Å
Br ×4 at 0.8613 0.2950 0.4475; neighbours 3 Mo at 2.59–2.60 Å, 1 Tl at 3.47 Å
Br ×4 at 0.3288 0.9495 0.8502; neighbours 1 Mo at 2.58 Å, 1 Tl at 3.18 Å
Br ×4 at 0.9522 0.8538 0.3328; neighbours 1 Mo at 2.58 Å, 1 Tl at 3.20 Å
Br ×4 at 0.8524 0.3239 0.9529; neighbours 1 Mo at 2.61 Å, 2 Tl at 3.21–3.29 Å
Br ×4 at 0.1731 0.5476 0.6501; neighbours 1 Mo at 2.61 Å, 2 Tl at 3.21–3.35 Å
Br ×4 at 0.5498 0.6516 0.1708; neighbours 1 Mo at 2.61 Å, 2 Tl at 3.22–3.35 Å
Br ×4 at 0.6477 0.1735 0.5491; neighbours 1 Mo at 2.61 Å, 2 Tl at 3.19–3.28 Å
Volume 323.4 Å³ per formula unit, formation energy -814 kJ/mol

---

### La2O3
Space group Cm (No. 8), 10 atoms in the conventional cell
Cell: a = 12.209 Å, b = 4.442 Å, c = 3.880 Å, β = 90.28 °
La ×2 at 0.3434 0.0000 0.9996; neighbours 6 O at 2.42–2.49 Å
La ×2 at 0.5363 0.5000 0.5017; neighbours 5 O at 2.30–2.37 Å
O ×2 at 0.4715 0.0000 0.5009; neighbours 4 La at 2.36–2.49 Å
O ×2 at 0.4252 0.5000 0.0006; neighbours 4 La at 2.36–2.44 Å
O ×2 at 0.7243 0.5000 0.4972; neighbours 3 La at 2.30–2.43 Å
Volume 105.2 Å³ per formula unit, formation energy -1722 kJ/mol